# Crystal structures of CrGa2S4 (computed, ±5 kJ/mol)

a) C2/m, 141.7 Å³ per formula unit, energy above the lowest 0.0 kJ/mol; a = 6.414 Å, b = 3.630 Å, c = 12.204 Å, β = 94.1 °
   Cr (0.500, 0.500, 0.500): 6 S at 2.43–2.66 Å
   Ga (0.859, 0.500, 0.211): 4 S at 2.19–2.35 Å
   S (0.843, 0.500, 0.390): 1 Ga at 2.19 Å, 3 Cr at 2.43–2.66 Å
   S (0.821, 0.500, 0.871): 3 Ga at 2.34 Å
b) Fd-3m, 131.0 Å³ per formula unit, energy above the lowest 111.6 kJ/mol; a = 10.157 Å; origin choice 2
   Cr (0.125, 0.125, 0.125): 4 S at 2.36 Å
   Ga (0.000, 0.250, 0.750): 6 S at 2.45 Å
   S (0.241, 0.009, 0.509): 1 Cr at 2.36 Å, 3 Ga at 2.45 Å